Relaxed crystal structure (computed, ±0.03 eV per atom)

### Rb4N4O3
Space group P1 (No. 1), 11 atoms in the conventional cell
Cell: a = 4.228 Å, b = 4.334 Å, c = 15.492 Å, α = 93.89 °, β = 90.02 °, γ = 117.12 °
Rb ×1 at 0.6337 0.6627 0.1224
Rb ×1 at 0.5514 0.5239 0.3801
Rb ×1 at 0.5101 0.4639 0.8890
Rb ×1 at 0.5952 0.6078 0.6329
N ×1 at 0.1914 0.8463 0.2728
N ×1 at 0.1542 0.7744 0.7800
N ×1 at 0.9045 0.2227 0.0042
N ×1 at 0.1713 0.7942 0.5044
O ×1 at 0.3276 0.0592 0.2158
O ×1 at 0.4841 0.0392 0.5062
O ×1 at 0.2845 0.0056 0.7270
Volume 251.9 Å³ per formula unit, formation energy -0.78 eV per formula unit


Relaxed crystal structure (±5 kJ/mol per atom)

### Sm2Pt3Ge3
Space group R-3m (No. 166), 24 atoms in the conventional cell
Cell: a = 4.221 Å, c = 30.123 Å
Sm ×6 at 0.3333 0.6667 0.4181; neighbours 7 Ge at 2.98–3.47 Å, 7 Pt at 3.03–3.53 Å, 6 Sm at 4.22 Å
Ge ×6 at 0.3333 0.6667 0.3055; neighbours 3 Pt at 2.58 Å, 4 Sm at 2.98–3.39 Å
Ge ×3 at 0.3333 0.6667 0.1667; neighbours 6 Pt at 2.53 Å, 6 Sm at 3.47 Å
Pt ×3 at 0.6667 0.3333 0.3333; neighbours 6 Ge at 2.58 Å, 6 Sm at 3.53 Å
Pt ×6 at 0.6667 0.3333 0.1888; neighbours 3 Ge at 2.53 Å, 3 Pt at 2.78 Å, 4 Sm at 3.03–3.13 Å
Volume 154.9 Å³ per formula unit, formation energy -677 kJ/mol
Same arrangement of atoms: Sm2Pt3Si3, Nd2Rh3As3, Ce2Pt3Si3